Crystal structures (computed, ±0.03 eV per atom)

Y4Ti13Si2Sb2O28
Space group P1 (No. 1), 49 atoms in the conventional cell
Cell: a = 5.560 Å, b = 8.832 Å, c = 12.536 Å, α = 88.43 °, β = 79.92 °, γ = 75.14 °
Y ×1 at 0.0059 0.6857 0.4285; neighbours 6 O at 2.27–2.36 Å
Y ×1 at 0.5486 0.3266 0.4034; neighbours 7 O at 2.22–2.43 Å
Y ×1 at 0.9959 0.3115 0.5738; neighbours 6 O at 2.27–2.38 Å
Y ×1 at 0.4447 0.6720 0.5992; neighbours 7 O at 2.22–2.49 Å
Ti ×1 at 0.8831 0.5988 0.7492; neighbours 5 O at 1.92–2.06 Å, 1 Ti at 2.81 Å
Ti ×1 at 0.5982 0.3692 0.1267; neighbours 6 O at 1.95–2.24 Å, 1 Ti at 2.81 Å
Ti ×1 at 0.4189 0.3516 0.7293; neighbours 5 O at 1.88–2.08 Å, 1 Ti at 2.75 Å
Ti ×1 at 0.1170 0.3970 0.2526; neighbours 5 O at 1.92–2.05 Å, 1 Ti at 2.81 Å
Ti ×1 at 0.4022 0.6289 0.8751; neighbours 6 O at 1.95–2.23 Å, 1 Ti at 2.81 Å
Ti ×1 at 0.3248 0.9646 0.4284; neighbours 5 O at 1.92–2.62 Å, 1 Sb at 2.77 Å
Ti ×1 at 0.2010 0.7168 0.1535; neighbours 5 O at 1.92–2.54 Å, 1 Ti at 2.74 Å
Ti ×1 at 0.0016 0.9988 0.9995; neighbours 6 O at 1.89–2.26 Å
Ti ×1 at 0.5217 0.0317 0.1811; neighbours 5 O at 2.01–2.16 Å
Ti ×1 at 0.7997 0.2812 0.8501; neighbours 5 O at 1.92–2.52 Å, 1 Ti at 2.75 Å
Ti ×1 at 0.5828 0.6452 0.2728; neighbours 5 O at 1.89–2.08 Å, 1 Ti at 2.74 Å
Ti ×1 at 0.4852 0.9663 0.8177; neighbours 6 O at 2.01–2.82 Å
Ti ×1 at 0.6874 0.0303 0.5687; neighbours 5 O at 1.87–2.48 Å, 1 Sb at 2.71 Å
Si ×1 at 0.1800 0.3159 0.9774; neighbours 4 O at 1.61–1.67 Å
Si ×1 at 0.8213 0.6826 0.0238; neighbours 4 O at 1.61–1.67 Å
Sb ×1 at 0.0001 0.0171 0.2791; neighbours 1 O at 2.14 Å, 1 Ti at 2.77 Å
Sb ×1 at 0.0015 0.9754 0.7166; neighbours 1 O at 2.17 Å, 1 Ti at 2.71 Å
O ×1 at 0.7590 0.4117 0.2487; neighbours 3 Ti at 1.97–2.05 Å, 1 Y at 2.30 Å
O ×1 at 0.0964 0.4192 0.4064; neighbours 1 Ti at 1.92 Å, 3 Y at 2.29–2.43 Å
O ×1 at 0.8754 0.3937 0.9810; neighbours 1 Si at 1.65 Å, 2 Ti at 2.10–2.22 Å
O ×1 at 0.1997 0.1483 0.9182; neighbours 1 Si at 1.64 Å, 3 Ti at 2.07–2.52 Å
O ×1 at 0.9075 0.5767 0.5957; neighbours 1 Ti at 1.92 Å, 3 Y at 2.28–2.49 Å
O ×1 at 0.2392 0.5853 0.7544; neighbours 3 Ti at 1.97–2.06 Å, 1 Y at 2.30 Å
O ×1 at 0.8662 0.1468 0.4747; neighbours 2 Ti at 1.87–2.62 Å, 2 Y at 2.27–2.34 Å
O ×1 at 0.1207 0.8545 0.5304; neighbours 2 Ti at 1.96–2.48 Å, 2 Y at 2.27–2.36 Å
O ×1 at 0.8014 0.8513 0.0811; neighbours 1 Si at 1.64 Å, 3 Ti at 2.06–2.54 Å
O ×1 at 0.2438 0.9390 0.1280; neighbours 3 Ti at 2.05–2.24 Å, 1 Sb at 2.14 Å
O ×1 at 0.2485 0.3106 0.0969; neighbours 1 Si at 1.61 Å, 2 Ti at 2.05–2.23 Å
O ×1 at 0.9673 0.6303 0.2517; neighbours 3 Ti at 1.92–2.08 Å, 1 Y at 2.34 Å
O ×1 at 0.6293 0.8511 0.5095; neighbours 2 Ti at 1.89–2.14 Å, 2 Y at 2.27–2.31 Å
O ×1 at 0.7333 0.1498 0.0825; neighbours 3 Ti at 1.90–2.01 Å
O ×1 at 0.5973 0.6218 0.1074; neighbours 1 Si at 1.67 Å, 3 Ti at 2.07–2.24 Å
O ×1 at 0.1269 0.6072 0.0196; neighbours 1 Si at 1.65 Å, 2 Ti at 2.11–2.20 Å
O ×1 at 0.2650 0.8511 0.9134; neighbours 3 Ti at 1.89–2.01 Å
O ×1 at 0.7593 0.0596 0.8692; neighbours 3 Ti at 2.03–2.26 Å, 1 Sb at 2.17 Å
O ×1 at 0.3770 0.1469 0.4995; neighbours 2 Ti at 1.97–2.09 Å, 2 Y at 2.27–2.30 Å
O ×1 at 0.4349 0.2484 0.2573; neighbours 3 Ti at 1.92–2.13 Å, 1 Y at 2.22 Å
O ×1 at 0.5662 0.7476 0.7438; neighbours 3 Ti at 1.92–2.12 Å, 1 Y at 2.22 Å
O ×1 at 0.4054 0.3766 0.8948; neighbours 1 Si at 1.67 Å, 3 Ti at 2.08–2.23 Å
O ×1 at 0.4640 0.1285 0.6997; neighbours 3 Ti at 1.95–2.03 Å
O ×1 at 0.5500 0.4011 0.5875; neighbours 1 Ti at 1.88 Å, 3 Y at 2.32–2.42 Å
O ×1 at 0.7491 0.6886 0.9048; neighbours 1 Si at 1.61 Å, 3 Ti at 2.06–2.82 Å
O ×1 at 0.5440 0.8668 0.2992; neighbours 3 Ti at 1.92–2.04 Å
O ×1 at 0.0348 0.3640 0.7500; neighbours 3 Ti at 1.92–2.08 Å, 1 Y at 2.33 Å
O ×1 at 0.4482 0.5992 0.4155; neighbours 1 Ti at 1.89 Å, 3 Y at 2.33–2.40 Å
Volume 585.7 Å³ per formula unit, formation energy −143.12 eV per formula unit

---

Y4V13Si2Sb2O28
Space group P1 (No. 1), 49 atoms in the conventional cell
Cell: a = 5.860 Å, b = 8.760 Å, c = 11.995 Å, α = 86.64 °, β = 78.69 °, γ = 77.55 °
Y ×1 at 0.5723 0.3297 0.4250; neighbours 6 O at 2.15–2.50 Å
Y ×1 at 0.1025 0.6507 0.4139; neighbours 5 O at 2.16–2.29 Å
Y ×1 at 0.5544 0.6806 0.5753; neighbours 6 O at 2.16–2.34 Å
Y ×1 at 0.9752 0.3238 0.5948; neighbours 5 O at 2.17–2.28 Å, 1 Sb at 3.09 Å
V ×1 at 0.4086 0.3684 0.7319; neighbours 5 O at 1.91–2.12 Å
V ×1 at 0.2432 0.6487 0.1405; neighbours 5 O at 1.87–2.25 Å
V ×1 at 0.9769 0.6309 0.7418; neighbours 5 O at 1.89–2.09 Å
V ×1 at 0.6326 0.6183 0.2638; neighbours 5 O at 1.93–2.13 Å
V ×1 at 0.7665 0.3590 0.8762; neighbours 5 O at 2.04–2.25 Å
V ×1 at 0.2247 0.0204 0.4091; neighbours 5 O at 2.02–2.43 Å
V ×1 at 0.6503 0.3463 0.1276; neighbours 5 O at 2.03–2.22 Å
V ×1 at 0.9931 0.0010 0.0054; neighbours 6 O at 2.09–2.37 Å
V ×1 at 0.4181 0.9999 0.1370; neighbours 6 O at 1.91–2.16 Å
V ×1 at 0.3366 0.6639 0.8866; neighbours 5 O at 2.00–2.24 Å
V ×1 at 0.1198 0.3533 0.2689; neighbours 5 O at 1.91–2.27 Å
V ×1 at 0.5671 0.0137 0.8562; neighbours 6 O at 1.93–2.19 Å
V ×1 at 0.6400 0.0178 0.5688; neighbours 6 O at 2.06–2.70 Å
Si ×1 at 0.7681 0.6897 0.9960; neighbours 4 O at 1.60–1.66 Å
Si ×1 at 0.2298 0.3190 0.0014; neighbours 4 O at 1.60–1.66 Å
Sb ×1 at 0.7866 0.9658 0.2960; neighbours 4 O at 1.99–2.27 Å
Sb ×1 at 0.0884 0.0131 0.7289; neighbours 4 O at 2.00–2.27 Å, 1 Y at 3.09 Å
O ×1 at 0.9787 0.6152 0.2581; neighbours 3 V at 1.94–2.27 Å, 1 Y at 2.19 Å
O ×1 at 0.4815 0.6021 0.4207; neighbours 1 V at 1.93 Å, 3 Y at 2.16–2.33 Å
O ×1 at 0.0439 0.6536 0.0032; neighbours 1 Si at 1.60 Å, 2 V at 2.00–2.19 Å
O ×1 at 0.6752 0.8785 0.9987; neighbours 1 Si at 1.63 Å, 3 V at 2.14–2.36 Å
O ×1 at 0.6010 0.4089 0.5896; neighbours 1 V at 1.91 Å, 3 Y at 2.17–2.34 Å
O ×1 at 0.0597 0.3870 0.7594; neighbours 3 V at 1.98–2.09 Å, 1 Y at 2.25 Å
O ×1 at 0.3240 0.9130 0.5873; neighbours 1 Sb at 2.07 Å, 1 Y at 2.18 Å, 2 V at 2.21–2.41 Å
O ×1 at 0.5272 0.0936 0.4115; neighbours 2 V at 2.02–2.14 Å, 1 Sb at 2.03 Å, 1 Y at 2.16 Å
O ×1 at 0.3139 0.1294 0.9941; neighbours 1 Si at 1.63 Å, 3 V at 2.12–2.37 Å
O ×1 at 0.7031 0.0994 0.1468; neighbours 3 V at 2.07–2.22 Å, 1 Sb at 2.16 Å
O ×1 at 0.6088 0.6029 0.0982; neighbours 1 Si at 1.64 Å, 3 V at 2.03–2.22 Å
O ×1 at 0.7892 0.3752 0.2651; neighbours 3 V at 1.91–2.13 Å, 1 Y at 2.15 Å
O ×1 at 0.9065 0.1424 0.4914; neighbours 2 V at 2.03–2.13 Å, 2 Y at 2.22–2.50 Å
O ×1 at 0.2143 0.8631 0.1079; neighbours 3 V at 1.87–2.10 Å
O ×1 at 0.2934 0.3900 0.1142; neighbours 1 Si at 1.66 Å, 3 V at 1.98–2.25 Å
O ×1 at 0.9485 0.3535 0.0067; neighbours 1 Si at 1.60 Å, 2 V at 2.05 Å
O ×1 at 0.8158 0.1199 0.8800; neighbours 3 V at 1.96–2.09 Å, 1 Sb at 2.27 Å
O ×1 at 0.2676 0.9079 0.8487; neighbours 1 Sb at 2.01 Å, 3 V at 2.13–2.28 Å
O ×1 at 0.7876 0.8307 0.4630; neighbours 1 V at 2.06 Å, 2 Y at 2.16–2.29 Å, 1 Sb at 2.27 Å
O ×1 at 0.5305 0.8615 0.2719; neighbours 1 Sb at 1.99 Å, 3 V at 2.09–2.43 Å
O ×1 at 0.5096 0.1391 0.7234; neighbours 3 V at 1.93–2.12 Å
O ×1 at 0.7207 0.6205 0.8785; neighbours 1 Si at 1.66 Å, 3 V at 2.01–2.25 Å
O ×1 at 0.8561 0.8734 0.7367; neighbours 1 Sb at 2.00 Å, 3 V at 2.09–2.70 Å
O ×1 at 0.9329 0.5893 0.5952; neighbours 1 V at 1.89 Å, 3 Y at 2.24–2.29 Å
O ×1 at 0.3950 0.4027 0.9000; neighbours 1 Si at 1.64 Å, 3 V at 2.04–2.24 Å
O ×1 at 0.2130 0.1304 0.2543; neighbours 3 V at 1.91–2.05 Å
O ×1 at 0.3070 0.6162 0.7294; neighbours 3 V at 1.89–2.12 Å, 1 Y at 2.24 Å
O ×1 at 0.1719 0.3874 0.4221; neighbours 1 V at 1.97 Å, 3 Y at 2.25–2.30 Å
Volume 589.5 Å³ per formula unit, formation energy −120.40 eV per formula unit

---

Zn3Si4Sb2O14
Space group Cc (No. 9), 92 atoms in the conventional cell
Cell: a = 16.632 Å, b = 8.852 Å, c = 9.913 Å, β = 124.84 °
Zn ×4 at 0.6841 0.2970 0.9169; neighbours 4 O at 1.85–2.14 Å
Zn ×4 at 0.3582 0.3881 0.6313; neighbours 4 O at 1.96–2.08 Å
Zn ×4 at 0.4805 0.9143 0.2479; neighbours 4 O at 1.93–2.10 Å
Si ×4 at 0.3029 0.2112 0.2837; neighbours 4 O at 1.60–1.65 Å
Si ×4 at 0.8613 0.6257 0.8828; neighbours 4 O at 1.61–1.66 Å
Si ×4 at 0.1879 0.6911 0.1964; neighbours 4 O at 1.61 Å
Si ×4 at 0.1100 0.3901 0.1213; neighbours 4 O at 1.61–1.65 Å
Sb ×4 at 0.4933 0.2702 0.2582; neighbours 4 O at 1.96–2.33 Å
Sb ×4 at 0.0543 0.0145 0.0970; neighbours 3 O at 1.90–2.03 Å
O ×4 at 0.5600 0.1999 0.6993; neighbours 1 Si at 1.63 Å, 2 Zn at 1.93–2.14 Å
O ×4 at 0.4382 0.5375 0.6049; neighbours 1 Zn at 2.00 Å, 2 Sb at 2.03–2.11 Å
O ×4 at 0.5330 0.9359 0.9316; neighbours 1 Si at 1.61 Å, 1 Zn at 2.00 Å, 1 Sb at 2.33 Å
O ×4 at 0.5926 0.7007 0.5940; neighbours 1 Si at 1.62 Å, 1 Sb at 2.01 Å
O ×4 at 0.2751 0.7705 0.3625; neighbours 2 Si at 1.61 Å
O ×4 at 0.8770 0.1967 0.7583; neighbours 1 Si at 1.61 Å, 1 Sb at 1.96 Å
O ×4 at 0.6917 0.2298 0.6401; neighbours 2 Si at 1.65 Å
O ×4 at 0.6606 0.9661 0.7439; neighbours 2 Si at 1.61 Å
O ×4 at 0.6387 0.5125 0.3300; neighbours 1 Zn at 1.85 Å, 1 Sb at 1.90 Å
O ×4 at 0.2244 0.6465 0.0812; neighbours 1 Si at 1.62 Å, 2 Zn at 1.91–2.01 Å
O ×4 at 0.3149 0.0290 0.2740; neighbours 2 Si at 1.63 Å
O ×4 at 0.3179 0.2415 0.4559; neighbours 1 Si at 1.60 Å, 2 Zn at 1.96–2.06 Å
O ×4 at 0.4326 0.0968 0.0841; neighbours 1 Si at 1.66 Å, 1 Sb at 2.09 Å, 1 Zn at 2.10 Å
O ×4 at 0.4108 0.2161 0.8047; neighbours 1 Si at 1.63 Å, 2 Zn at 1.93–2.08 Å
Volume 299.5 Å³ per formula unit, formation energy −53.93 eV per formula unit

---

SmSbO3
Space group Pm-3m (No. 221), 5 atoms in the conventional cell
Cell: a = 4.156 Å
Sm ×1 at 0.0000 0.0000 0.0000; neighbours 12 O at 2.94 Å
Sb ×1 at 0.5000 0.5000 0.5000; neighbours 6 O at 2.08 Å
O ×3 at 0.0000 0.5000 0.5000; neighbours 2 Sb at 2.08 Å, 4 Sm at 2.94 Å
Volume 71.8 Å³ per formula unit, formation energy −10.57 eV per formula unit
Same arrangement of atoms: CsSrF3, BaCoO3, TlPaO3, LaAlO3

---

Sr2SmSbO6
Space group P2_1/c (No. 14), 20 atoms in the conventional cell
Cell: a = 5.827 Å, b = 5.912 Å, c = 10.100 Å, β = 124.93 °
Sr ×4 at 0.2403 0.0387 0.2498; neighbours 9 O at 2.52–3.37 Å
Sm ×2 at 0.5000 0.0000 0.0000; neighbours 6 O at 2.28 Å
Sb ×2 at 0.0000 0.5000 0.0000; neighbours 6 O at 1.98 Å
O ×4 at 0.3148 0.4735 0.2313; neighbours 1 Sb at 1.98 Å, 1 Sm at 2.28 Å, 3 Sr at 2.52–3.37 Å
O ×4 at 0.1424 0.2727 0.4533; neighbours 1 Sb at 1.99 Å, 1 Sm at 2.29 Å, 3 Sr at 2.53–2.93 Å
O ×4 at 0.7703 0.3066 0.0422; neighbours 1 Sb at 1.98 Å, 1 Sm at 2.28 Å, 3 Sr at 2.54–2.94 Å
Volume 142.6 Å³ per formula unit, formation energy −29.82 eV per formula unit

---

SnSbO4
Space group Cmmm (No. 65), 12 atoms in the conventional cell
Cell: a = 6.749 Å, b = 6.812 Å, c = 3.290 Å
Sn ×2 at 0.5000 0.0000 0.5000; neighbours 6 O at 2.07–2.09 Å
Sb ×2 at 0.0000 0.0000 0.0000; neighbours 6 O at 2.10 Å
O ×4 at 0.1928 0.0000 0.5000; neighbours 1 Sn at 2.07 Å, 2 Sb at 2.10 Å
O ×4 at 0.5000 0.8097 0.0000; neighbours 2 Sn at 2.09 Å, 1 Sb at 2.11 Å
Volume 75.6 Å³ per formula unit, formation energy −9.65 eV per formula unit